Relaxed crystal structures (computed, ±0.7 kcal/mol per atom)

Li4V3P8O29
Space group Cc (No. 9), 176 atoms in the conventional cell
Cell: a = 16.468 Å, b = 9.493 Å, c = 14.273 Å, β = 92.01 °
Li ×4; neighbours 4 O at 1.84–2.03 Å
Li ×4; neighbours 4 O at 1.89–2.20 Å
Li ×4; neighbours 4 O at 1.89–2.25 Å
Li ×4; neighbours 4 O at 1.93–2.05 Å
V ×4; neighbours 6 O at 1.78–2.00 Å
V ×4; neighbours 6 O at 1.78–1.98 Å
V ×4; neighbours 6 O at 1.81–1.99 Å
P ×4; neighbours 4 O at 1.47–1.60 Å
P ×4; neighbours 4 O at 1.48–1.59 Å
P ×4; neighbours 4 O at 1.47–1.57 Å
P ×4; neighbours 4 O at 1.48–1.59 Å
P ×4; neighbours 4 O at 1.47–1.59 Å
P ×4; neighbours 4 O at 1.48–1.60 Å
P ×4; neighbours 4 O at 1.47–1.58 Å
P ×4; neighbours 4 O at 1.46–1.59 Å
O ×4; neighbours 1 P at 1.46 Å, 1 Li at 1.93 Å
O ×4; neighbours 1 P at 1.52 Å, 1 V at 1.85 Å
O ×4; neighbours 1 P at 1.48 Å, 2 Li at 1.89–1.95 Å
O ×4; neighbours 1 P at 1.56 Å, 1 V at 1.90 Å, 1 Li at 2.25 Å
O ×4; neighbours 1 P at 1.52 Å, 1 V at 1.90 Å
O ×4; neighbours 1 P at 1.53 Å, 1 V at 1.99 Å, 1 Li at 2.01 Å
O ×4; neighbours 1 P at 1.56 Å, 1 V at 1.81 Å
O ×4; neighbours 1 P at 1.54 Å, 1 V at 1.85 Å
O ×4; neighbours 1 P at 1.47 Å, 1 Li at 1.92 Å
O ×4; neighbours 1 P at 1.50 Å, 1 V at 2.00 Å
O ×4; neighbours 1 P at 1.57 Å, 1 V at 1.80 Å
O ×4; neighbours 2 P at 1.59 Å
O ×4; neighbours 1 P at 1.48 Å, 2 Li at 1.93–2.02 Å
O ×4; neighbours 1 P at 1.57 Å, 1 V at 1.81 Å
O ×4; neighbours 1 P at 1.59 Å, 1 V at 1.78 Å
O ×4; neighbours 1 P at 1.48 Å, 2 Li at 2.02 Å
O ×4; neighbours 1 P at 1.51 Å, 1 V at 1.98 Å
O ×4; neighbours 1 P at 1.58 Å, 1 V at 1.78 Å
O ×4; neighbours 1 P at 1.54 Å, 1 V at 1.85 Å
O ×4; neighbours 1 P at 1.47 Å, 2 Li at 1.89–2.05 Å
O ×4; neighbours 2 P at 1.59 Å
O ×4; neighbours 1 P at 1.54 Å, 1 V at 1.93 Å, 1 Li at 2.20 Å
O ×4; neighbours 1 P at 1.58 Å, 1 V at 1.79 Å
O ×4; neighbours 1 P at 1.47 Å, 1 Li at 2.01 Å
O ×4; neighbours 1 P at 1.51 Å, 1 V at 1.97 Å
O ×4; neighbours 1 P at 1.52 Å, 1 V at 1.98 Å, 1 Li at 2.03 Å
O ×4; neighbours 2 P at 1.59 Å
O ×4; neighbours 1 P at 1.47 Å, 1 Li at 1.84 Å
O ×4; neighbours 1 P at 1.57 Å, 1 V at 1.81 Å
Volume 557.5 Å³ per formula unit, formation energy -2461 kcal/mol

TiVP3O12
Space group R3c (No. 161), 102 atoms in the conventional cell
Cell: a = 8.461 Å, c = 21.115 Å
Ti ×6; neighbours 6 O at 1.90–1.92 Å
V ×6; neighbours 6 O at 1.77–1.94 Å
P ×18; neighbours 4 O at 1.50–1.57 Å
O ×18; neighbours 1 P at 1.51 Å, 1 V at 1.94 Å
O ×18; neighbours 1 P at 1.51 Å, 1 Ti at 1.90 Å
O ×18; neighbours 1 P at 1.57 Å, 1 V at 1.77 Å
O ×18; neighbours 1 P at 1.50 Å, 1 Ti at 1.92 Å
Volume 218.2 Å³ per formula unit, formation energy -998 kcal/mol

KY2Ti2S2O5
Space group P4/mmm (No. 123), 12 atoms in the conventional cell
Cell: a = 3.696 Å, c = 14.742 Å
K ×1; neighbours 8 S at 3.41 Å
Y ×2; neighbours 4 O at 2.28 Å, 4 S at 2.95 Å
Ti ×2; neighbours 5 O at 1.81–1.97 Å
S ×2; neighbours 4 Y at 2.95 Å, 4 K at 3.41 Å
O ×4; neighbours 2 Ti at 1.97 Å, 2 Y at 2.28 Å
O ×1; neighbours 2 Ti at 1.81 Å
Volume 201.4 Å³ per formula unit, formation energy -832 kcal/mol

MgNiMnS4
Space group Imma (No. 74), 28 atoms in the conventional cell
Cell: a = 7.035 Å, b = 7.090 Å, c = 10.152 Å
Mg ×4; neighbours 4 S at 2.39–2.43 Å
Mn ×4; neighbours 6 S at 2.37–2.39 Å
Ni ×4; neighbours 6 S at 2.36–2.45 Å
S ×8; neighbours 2 Mn at 2.39 Å, 1 Mg at 2.43 Å, 1 Ni at 2.45 Å
S ×8; neighbours 2 Ni at 2.36 Å, 1 Mn at 2.37 Å, 1 Mg at 2.39 Å
Volume 126.6 Å³ per formula unit, formation energy -133 kcal/mol

Na21Zn4Nb8Si15P3O72
Space group P1 (No. 1), 123 atoms in the conventional cell
Cell: a = 8.945 Å, b = 8.951 Å, c = 21.834 Å, α = 90.28 °, β = 90.10 °, γ = 119.91 °
Na: neighbours 6 to 8 O at 2.21–3.05 Å
Nb: neighbours 6 O at 1.88–2.11 Å
Zn: neighbours 4 to 6 O at 1.92–2.23 Å
Si: neighbours 4 O at 1.56–1.71 Å
P: neighbours 4 O at 1.49–1.59 Å
O: neighbours 0 to 1 Si at 1.56–1.71 Å, 0 to 1 Zn at 1.92–2.23 Å, 0 to 3 Na at 2.21–3.05 Å, 0 to 1 P at 1.49–1.59 Å, 0 to 1 Nb at 1.88–2.11 Å
Volume 1515.2 Å³ per formula unit, formation energy -7691 kcal/mol

MoCl2
Space group Cmce (No. 64), 72 atoms in the conventional cell
Cell: a = 13.935 Å, b = 11.184 Å, c = 11.203 Å
Mo ×8; neighbours 5 Cl at 2.37–2.47 Å, 4 Mo at 2.60 Å
Mo ×8; neighbours 5 Cl at 2.46–2.49 Å, 4 Mo at 2.59 Å
Mo ×8; neighbours 5 Cl at 2.46–2.49 Å, 4 Mo at 2.59 Å
Cl ×16; neighbours 3 Mo at 2.46 Å
Cl ×16; neighbours 3 Mo at 2.46 Å
Cl ×8; neighbours 2 Mo at 2.49 Å
Cl ×8; neighbours 1 Mo at 2.37 Å
Volume 72.7 Å³ per formula unit, formation energy -74 kcal/mol